Relaxed crystal structures (calculated, ±0.05 eV/atom)

### NaFe2H5P2O11
Space group P2_1/c (No. 14), 84 atoms in the conventional cell
Cell: a = 9.585 Å, b = 9.475 Å, c = 12.083 Å, β = 127.77 °
Na ×4 at 0.5533 0.2690 0.4515; neighbours 4 O at 2.41–2.56 Å
Fe ×4 at 0.9722 0.4420 0.1043; neighbours 6 O at 1.93–2.17 Å
Fe ×4 at 0.2931 0.2316 0.0937; neighbours 6 O at 1.94–2.12 Å
P ×4 at 0.1673 0.1691 0.2882; neighbours 4 O at 1.52–1.54 Å
P ×4 at 0.6484 0.0341 0.2874; neighbours 4 O at 1.52–1.55 Å
H ×4 at 0.9650 0.2962 0.9272; neighbours 1 O at 0.98 Å
H ×4 at 0.0893 0.0226 0.8906; neighbours 1 O at 0.97 Å
H ×4 at 0.1593 0.9707 0.0433; neighbours 1 O at 0.98 Å
H ×4 at 0.8258 0.0982 0.7808; neighbours 1 O at 0.97 Å
H ×4 at 0.6772 0.1630 0.7805; neighbours 1 O at 0.97 Å
O ×4 at 0.0051 0.2630 0.1956; neighbours 1 P at 1.53 Å, 1 Fe at 1.94 Å
O ×4 at 0.2749 0.1567 0.2342; neighbours 1 P at 1.52 Å, 1 Fe at 1.94 Å, 1 Na at 2.56 Å
O ×4 at 0.2960 0.2229 0.4385; neighbours 1 P at 1.53 Å, 1 Fe at 1.94 Å, 1 Na at 2.41 Å
O ×4 at 0.1013 0.0201 0.2875; neighbours 1 P at 1.54 Å, 1 Fe at 1.97 Å
O ×4 at 0.5146 0.1350 0.1728; neighbours 1 P at 1.52 Å, 1 Fe at 1.94 Å
O ×4 at 0.7309 0.0989 0.4331; neighbours 1 P at 1.55 Å, 1 Fe at 1.98 Å, 1 Na at 2.45 Å
O ×4 at 0.7881 0.0085 0.2655; neighbours 1 P at 1.53 Å, 1 Fe at 1.93 Å
O ×4 at 0.5620 0.8916 0.2756; neighbours 1 P at 1.54 Å, 1 Fe at 2.01 Å, 1 Na at 2.53 Å
O ×4 at 0.0635 0.3576 0.9971; neighbours 1 H at 0.98 Å, 3 Fe at 2.11–2.17 Å
O ×4 at 0.1629 0.0466 0.9895; neighbours 2 H at 0.97 Å, 1 Fe at 2.07 Å
O ×4 at 0.8044 0.1532 0.8373; neighbours 2 H at 0.97 Å
Volume 216.8 Å³ per formula unit, formation energy -1.862 eV/atom

### Na9Fe2HP4O18
Space group Ima2 (No. 46), 136 atoms in the conventional cell
Cell: a = 7.044 Å, b = 14.630 Å, c = 15.450 Å
Na ×4 at 0.7500 0.3590 0.6329; neighbours 7 O at 2.28–2.99 Å
Na ×4 at 0.7500 0.3835 0.3717; neighbours 5 O at 2.22–2.44 Å
Na ×4 at 0.0000 0.5000 0.9901; neighbours 6 O at 2.35–2.75 Å
Na ×8 at 0.9875 0.7742 0.7444; neighbours 6 O at 2.34–2.52 Å
Na ×4 at 0.0000 0.5000 0.7507; neighbours 6 O at 2.39–3.01 Å
Na ×4 at 0.0000 0.5000 0.5177; neighbours 6 O at 2.34–2.65 Å
Na ×4 at 0.2500 0.3600 0.8696; neighbours 7 O at 2.29–3.01 Å
Na ×4 at 0.5000 0.5000 0.2172; neighbours 6 O at 2.42–2.70 Å
Fe ×8 at 0.4891 0.7467 0.4989; neighbours 6 O at 1.84–2.07 Å
P ×4 at 0.7500 0.6185 0.6341; neighbours 4 O at 1.53 Å
P ×4 at 0.7500 0.6163 0.3704; neighbours 4 O at 1.52–1.56 Å
P ×4 at 0.7500 0.1221 0.6284; neighbours 4 O at 1.52–1.54 Å
P ×4 at 0.2500 0.6205 0.8659; neighbours 4 O at 1.53 Å
H ×4 at 0.2500 0.3417 0.0586; neighbours 1 O at 0.96 Å
O ×4 at 0.7500 0.1128 0.7277; neighbours 1 P at 1.54 Å, 5 Na at 2.22–2.49 Å
O ×4 at 0.7500 0.6645 0.7233; neighbours 1 P at 1.53 Å, 5 Na at 2.29–3.01 Å
O ×4 at 0.7500 0.5140 0.6448; neighbours 1 P at 1.54 Å, 5 Na at 2.28–2.65 Å
O ×4 at 0.7500 0.3037 0.4944; neighbours 2 Fe at 1.84 Å, 2 Na at 2.23–2.29 Å
O ×8 at 0.9311 0.3546 0.9174; neighbours 1 P at 1.55 Å, 1 Fe at 2.06 Å, 2 Na at 2.37–2.45 Å
O ×4 at 0.7500 0.5276 0.4219; neighbours 1 P at 1.52 Å, 3 Na at 2.25–2.34 Å
O ×8 at 0.9286 0.8253 0.8918; neighbours 1 P at 1.56 Å, 1 Fe at 2.05 Å, 3 Na at 2.43–3.01 Å
O ×8 at 0.9302 0.1766 0.6047; neighbours 1 P at 1.54 Å, 1 Fe at 2.03 Å, 2 Na at 2.35–2.99 Å
O ×8 at 0.9313 0.6445 0.5837; neighbours 1 P at 1.54 Å, 1 Fe at 2.07 Å, 2 Na at 2.37–2.40 Å
O ×4 at 0.2500 0.5276 0.0870; neighbours 1 P at 1.52 Å, 4 Na at 2.35–2.70 Å
O ×4 at 0.2500 0.3037 0.0077; neighbours 1 H at 0.96 Å, 2 Fe at 2.02 Å, 1 Na at 2.29 Å
O ×4 at 0.2500 0.5162 0.8539; neighbours 1 P at 1.54 Å, 5 Na at 2.30–2.75 Å
O ×4 at 0.2500 0.6693 0.7780; neighbours 1 P at 1.53 Å, 3 Na at 2.28–2.46 Å
O ×4 at 0.2500 0.1003 0.7725; neighbours 1 P at 1.53 Å, 4 Na at 2.45–2.52 Å
Volume 398.0 Å³ per formula unit, formation energy -2.362 eV/atom

### Na2FeH2P2O6
Space group Pnma (No. 62), 52 atoms in the conventional cell
Cell: a = 12.023 Å, b = 5.433 Å, c = 9.130 Å
Na ×4 at 0.0951 0.2500 0.7730; neighbours 5 O at 2.35–2.38 Å
Na ×4 at 0.2792 0.7500 0.6763; neighbours 9 O at 2.26–2.82 Å
Fe ×4 at 0.1621 0.7500 0.3632; neighbours 6 O at 2.10–2.14 Å
P ×4 at 0.0161 0.2500 0.3728; neighbours 1 H at 1.39 Å, 3 O at 1.52 Å
P ×4 at 0.1839 0.7500 0.9967; neighbours 1 H at 1.40 Å, 3 O at 1.52 Å
H ×4 at 0.0681 0.7500 0.0112; neighbours 1 P at 1.40 Å
H ×4 at 0.0784 0.2500 0.5014; neighbours 1 P at 1.39 Å
O ×8 at 0.0505 0.4800 0.2882; neighbours 1 P at 1.53 Å, 1 Fe at 2.10 Å, 2 Na at 2.35–2.61 Å
O ×4 at 0.2336 0.7500 0.1497; neighbours 1 P at 1.52 Å, 1 Fe at 2.13 Å, 3 Na at 2.35–2.73 Å
O ×8 at 0.2881 0.4832 0.4114; neighbours 1 P at 1.52 Å, 1 Fe at 2.14 Å, 3 Na at 2.38–2.82 Å
O ×4 at 0.1054 0.7500 0.5824; neighbours 1 P at 1.52 Å, 1 Fe at 2.11 Å, 1 Na at 2.26 Å
Volume 149.1 Å³ per formula unit, formation energy -1.964 eV/atom

### NaFe2HP2O8
Space group P-1 (No. 2), 28 atoms in the conventional cell
Cell: a = 5.173 Å, b = 8.472 Å, c = 8.805 Å, α = 94.76 °, β = 101.03 °, γ = 104.63 °
Na ×2 at 0.5739 0.8127 0.3126; neighbours 6 O at 2.34–2.73 Å
Fe ×2 at 0.7807 0.8962 0.7269; neighbours 4 O at 1.94–2.00 Å
Fe ×2 at 0.3238 0.6211 0.9074; neighbours 5 O at 1.96–2.43 Å
P ×2 at 0.1522 0.7529 0.5739; neighbours 4 O at 1.52–1.58 Å
P ×2 at 0.8806 0.7571 0.0628; neighbours 4 O at 1.52–1.56 Å
H ×2 at 0.0772 0.5633 0.3750; neighbours 1 O at 1.00 Å
O ×2 at 0.8919 0.8087 0.5393; neighbours 1 P at 1.52 Å, 1 Fe at 2.00 Å, 1 Na at 2.34 Å
O ×2 at 0.7094 0.7605 0.8979; neighbours 1 P at 1.56 Å, 2 Fe at 2.00–2.07 Å
O ×2 at 0.4020 0.8994 0.6351; neighbours 1 P at 1.52 Å, 1 Fe at 1.98 Å, 1 Na at 2.41 Å
O ×2 at 0.0824 0.0833 0.8322; neighbours 1 P at 1.52 Å, 1 Fe at 1.94 Å, 1 Na at 2.41 Å
O ×2 at 0.1268 0.6219 0.6835; neighbours 1 P at 1.53 Å, 1 Fe at 2.04 Å
O ×2 at 0.1544 0.7253 0.0538; neighbours 1 P at 1.52 Å, 1 Fe at 1.96 Å, 1 Na at 2.73 Å
O ×2 at 0.3100 0.3814 0.8743; neighbours 1 P at 1.55 Å, 2 Fe at 2.01–2.43 Å, 1 Na at 2.49 Å
O ×2 at 0.2003 0.6758 0.4154; neighbours 1 H at 1.00 Å, 1 P at 1.58 Å, 1 Na at 2.37 Å
Volume 181.5 Å³ per formula unit, formation energy -2.142 eV/atom

### NaFeH7P3O13
Space group Pbcn (No. 60), 200 atoms in the conventional cell
Cell: a = 8.735 Å, b = 12.462 Å, c = 18.921 Å
Na ×8 at 0.1948 0.9927 0.7661; neighbours 7 O at 2.29–2.92 Å
Fe ×8 at 0.2516 0.7514 0.3749; neighbours 6 O at 1.95–2.01 Å
P ×8 at 0.0468 0.7937 0.5199; neighbours 4 O at 1.50–1.58 Å
P ×4 at 0.5000 0.7864 0.2500; neighbours 4 O at 1.50–1.58 Å
P ×4 at 0.0000 0.7071 0.2500; neighbours 4 O at 1.50–1.58 Å
P ×8 at 0.1488 0.5026 0.4091; neighbours 4 O at 1.51–1.58 Å
H ×8 at 0.1669 0.9467 0.5181; neighbours 1 O at 1.01 Å
H ×8 at 0.2491 0.7043 0.5379; neighbours 1 O at 0.98 Å
H ×8 at 0.6214 0.8525 0.3386; neighbours 1 O at 0.97 Å
H ×8 at 0.0802 0.5962 0.1672; neighbours 1 O at 0.99 Å
H ×8 at 0.9099 0.5082 0.4480; neighbours 1 O at 1.01 Å
H ×8 at 0.0449 0.9844 0.6264; neighbours 1 O at 0.97 Å
H ×8 at 0.0140 0.0978 0.6576; neighbours 1 O at 0.97 Å
O ×8 at 0.0798 0.7816 0.4425; neighbours 1 P at 1.50 Å, 1 Fe at 2.01 Å
O ×8 at 0.8839 0.7680 0.5391; neighbours 1 P at 1.50 Å, 1 Fe at 2.01 Å
O ×8 at 0.0797 0.9110 0.5444; neighbours 1 H at 1.01 Å, 1 P at 1.56 Å
O ×8 at 0.1543 0.7166 0.5642; neighbours 1 H at 0.98 Å, 1 P at 1.58 Å
O ×8 at 0.4189 0.7200 0.3048; neighbours 1 P at 1.50 Å, 1 Fe at 2.01 Å, 1 Na at 2.92 Å
O ×8 at 0.6164 0.8646 0.2878; neighbours 1 H at 0.97 Å, 1 P at 1.58 Å, 1 Na at 2.63 Å
O ×8 at 0.0923 0.7742 0.3002; neighbours 1 P at 1.50 Å, 1 Fe at 2.00 Å
O ×8 at 0.1173 0.6323 0.2103; neighbours 1 H at 0.99 Å, 1 P at 1.58 Å, 1 Na at 2.50 Å
O ×8 at 0.9690 0.5160 0.4027; neighbours 1 H at 1.01 Å, 1 P at 1.58 Å
O ×8 at 0.1918 0.4988 0.4861; neighbours 1 P at 1.51 Å
O ×8 at 0.2142 0.5973 0.3685; neighbours 1 P at 1.52 Å, 1 Fe at 1.95 Å, 1 Na at 2.38 Å
O ×8 at 0.1946 0.4035 0.3671; neighbours 1 P at 1.52 Å, 1 Fe at 1.96 Å, 1 Na at 2.50 Å
O ×8 at 0.0423 0.0252 0.6700; neighbours 2 H at 0.97 Å, 2 Na at 2.29–2.43 Å
Volume 257.4 Å³ per formula unit, formation energy -1.880 eV/atom

### NaFe3H8P2O14
Space group P4_12_12 (No. 92), 112 atoms in the conventional cell
Cell: a = 7.287 Å, c = 19.229 Å
Na ×4 at 0.3748 0.6252 0.2500; neighbours 8 O at 2.39–2.72 Å
Fe ×8 at 0.3926 0.8902 0.4928; neighbours 6 O at 1.96–2.14 Å
Fe ×4 at 0.1054 0.8946 0.7500; neighbours 6 O at 1.99–2.02 Å
P ×8 at 0.1389 0.6322 0.3988; neighbours 4 O at 1.53–1.54 Å
H ×8 at 0.0929 0.6444 0.8400; neighbours 1 O at 0.97 Å
H ×8 at 0.1160 0.9076 0.5987; neighbours 1 O at 0.99 Å
H ×8 at 0.1513 0.1051 0.5640; neighbours 1 O at 0.98 Å
H ×8 at 0.5114 0.6571 0.5696; neighbours 1 O at 0.97 Å
O ×8 at 0.9629 0.5673 0.4341; neighbours 1 P at 1.53 Å, 1 Fe at 1.97 Å, 1 Na at 2.65 Å
O ×8 at 0.2955 0.4930 0.4102; neighbours 1 P at 1.54 Å, 1 Fe at 2.00 Å
O ×8 at 0.1932 0.8179 0.4297; neighbours 1 P at 1.53 Å, 1 Fe at 1.96 Å, 1 Na at 2.72 Å
O ×8 at 0.1063 0.6528 0.3204; neighbours 1 P at 1.53 Å, 1 Fe at 2.00 Å, 1 Na at 2.39 Å
O ×8 at 0.1423 0.6450 0.7933; neighbours 1 H at 0.97 Å, 2 Fe at 2.00–2.02 Å
O ×8 at 0.1736 0.9733 0.5595; neighbours 2 H at 0.98 Å, 1 Fe at 2.14 Å, 1 Na at 2.56 Å
O ×8 at 0.4070 0.6476 0.5384; neighbours 1 H at 0.97 Å, 2 Fe at 1.98 Å
Volume 255.3 Å³ per formula unit, formation energy -1.744 eV/atom

### Na2FeH7S2O12
Space group P2_1/c (No. 14), 96 atoms in the conventional cell
Cell: a = 7.084 Å, b = 7.168 Å, c = 20.817 Å, β = 100.25 °
Na ×4 at 0.9325 0.9201 0.3763; neighbours 6 O at 2.30–2.47 Å
Na ×4 at 0.4412 0.9215 0.3790; neighbours 6 O at 2.32–2.44 Å
Fe ×2 at 0.5000 0.5000 0.5000; neighbours 6 O at 1.95–2.03 Å
Fe ×2 at 0.0000 0.5000 0.5000; neighbours 6 O at 1.95–2.02 Å
H ×4 at 0.2330 0.2744 0.4671; neighbours 1 O at 0.98 Å
H ×4 at 0.4368 0.2492 0.3027; neighbours 1 O at 0.97 Å
H ×4 at 0.3489 0.0850 0.2594; neighbours 1 O at 0.97 Å
H ×4 at 0.1880 0.6085 0.3641; neighbours 1 O at 0.96 Å
H ×4 at 0.1343 0.6813 0.2933; neighbours 1 O at 0.98 Å
H ×4 at 0.8779 0.2561 0.3080; neighbours 1 O at 0.97 Å
H ×4 at 0.0826 0.1812 0.3012; neighbours 1 O at 0.97 Å
S ×4 at 0.3190 0.4805 0.6318; neighbours 4 O at 1.46–1.49 Å
S ×4 at 0.2454 0.8782 0.4944; neighbours 4 O at 1.44–1.49 Å
O ×4 at 0.3252 0.2807 0.6448; neighbours 1 S at 1.46 Å, 2 Na at 2.30 Å
O ×4 at 0.3491 0.5871 0.6929; neighbours 1 S at 1.47 Å
O ×4 at 0.8720 0.4659 0.4058; neighbours 1 S at 1.49 Å, 1 Fe at 2.02 Å
O ×4 at 0.5283 0.4671 0.4053; neighbours 1 S at 1.49 Å, 1 Fe at 2.03 Å
O ×4 at 0.4091 0.7633 0.4803; neighbours 1 S at 1.49 Å, 1 Fe at 2.01 Å, 1 Na at 2.44 Å
O ×4 at 0.0677 0.7628 0.4796; neighbours 1 S at 1.49 Å, 1 Fe at 2.01 Å, 1 Na at 2.47 Å
O ×4 at 0.2212 0.0314 0.4472; neighbours 1 S at 1.46 Å, 2 Na at 2.42 Å
O ×4 at 0.2795 0.9389 0.5617; neighbours 1 S at 1.44 Å, 2 Na at 2.36 Å
O ×4 at 0.2381 0.4081 0.4767; neighbours 1 H at 0.98 Å, 2 Fe at 1.95 Å
O ×4 at 0.3442 0.1484 0.3004; neighbours 2 H at 0.97 Å, 1 Na at 2.32 Å
O ×4 at 0.1681 0.7215 0.3387; neighbours 2 H at 0.96 Å, 2 Na at 2.43 Å
O ×4 at 0.9468 0.1495 0.2950; neighbours 2 H at 0.97 Å, 1 Na at 2.38 Å
Volume 260.0 Å³ per formula unit, formation energy -1.552 eV/atom

### NaFe3H6S2O14
Space group R-3m (No. 166), 78 atoms in the conventional cell
Cell: a = 7.282 Å, c = 16.380 Å
Na ×3 at 0.6667 0.3333 0.3333; neighbours 12 O at 2.68–2.93 Å
Fe ×9 at 0.0000 0.5000 0.5000; neighbours 6 O at 1.98–2.04 Å
H ×18 at 0.1972 0.3944 0.1112; neighbours 1 O at 0.97 Å
S ×6 at 0.3333 0.6667 0.3537; neighbours 4 O at 1.46 Å
O ×6 at 0.3333 0.6667 0.2645; neighbours 1 S at 1.46 Å
O ×18 at 0.4436 0.5564 0.3834; neighbours 1 S at 1.47 Å, 1 Fe at 2.04 Å, 1 Na at 2.93 Å
O ×18 at 0.5414 0.4586 0.2015; neighbours 1 H at 0.97 Å, 2 Fe at 1.98 Å, 1 Na at 2.68 Å
Volume 250.7 Å³ per formula unit, formation energy -1.553 eV/atom
Same arrangement of atoms: KCr3H6S2O14, NaV3H6S2O14, KFe3H6S2O14